Relaxed crystal structure (computed, machine-learned potential, ±0.03 eV/atom)

LiSr4Y2Ru2O12
Space group P1 (No. 1), 21 atoms in the conventional cell
Cell: a = 5.663 Å, b = 5.939 Å, c = 8.183 Å, α = 88.59 °, β = 88.91 °, γ = 89.07 °
Sr ×1; neighbours 9 O at 2.49–3.22 Å
Sr ×1; neighbours 9 O at 2.51–3.24 Å
Sr ×1; neighbours 9 O at 2.45–3.29 Å
Sr ×1; neighbours 9 O at 2.44–3.08 Å
Li ×1; neighbours 4 O at 1.85–2.13 Å
Y ×1; neighbours 6 O at 2.18–2.27 Å
Y ×1; neighbours 6 O at 2.12–2.42 Å
Ru ×1; neighbours 6 O at 1.93–2.02 Å
Ru ×1; neighbours 6 O at 1.93–2.05 Å
O ×1; neighbours 1 Li at 1.94 Å, 1 Ru at 2.05 Å, 1 Y at 2.27 Å, 3 Sr at 2.52–3.08 Å
O ×1; neighbours 1 Li at 1.89 Å, 1 Ru at 2.01 Å, 1 Y at 2.27 Å, 3 Sr at 2.57–3.29 Å
O ×1; neighbours 1 Ru at 1.97 Å, 1 Y at 2.12 Å, 3 Sr at 2.50–3.22 Å
O ×1; neighbours 1 Ru at 1.93 Å, 1 Y at 2.25 Å, 3 Sr at 2.51–3.24 Å
O ×1; neighbours 1 Ru at 2.02 Å, 1 Y at 2.22 Å, 3 Sr at 2.58–2.66 Å
O ×1; neighbours 1 Li at 1.85 Å, 1 Ru at 2.02 Å, 1 Y at 2.29 Å, 3 Sr at 2.61–2.83 Å
O ×1; neighbours 1 Ru at 2.00 Å, 1 Y at 2.22 Å, 3 Sr at 2.51–2.79 Å
O ×1; neighbours 1 Ru at 1.95 Å, 1 Y at 2.17 Å, 3 Sr at 2.56–2.96 Å
O ×1; neighbours 1 Ru at 2.00 Å, 1 Li at 2.13 Å, 1 Y at 2.42 Å, 3 Sr at 2.71–2.84 Å
O ×1; neighbours 1 Ru at 2.00 Å, 1 Y at 2.24 Å, 3 Sr at 2.44–2.81 Å
O ×1; neighbours 1 Ru at 1.98 Å, 1 Y at 2.18 Å, 3 Sr at 2.53–3.09 Å
O ×1; neighbours 1 Ru at 1.93 Å, 1 Y at 2.18 Å, 3 Sr at 2.49–2.99 Å
Volume 275.1 Å³ per formula unit, formation energy -2.623 eV/atom